## Crystal structures (calculated, ±1.2 kcal/mol per atom)

### Li2CdBi
Space group Fm-3m (No. 225), 16 atoms in the conventional cell
Cell: a = 6.847 Å
Li ×8; neighbours 4 Bi at 2.96 Å, 4 Cd at 2.96 Å
Cd ×4; neighbours 8 Li at 2.96 Å, 6 Bi at 3.42 Å
Bi ×4; neighbours 8 Li at 2.96 Å, 6 Cd at 3.42 Å
Volume 80.2 Å³ per formula unit, formation energy −35 kcal/mol
Same arrangement of atoms: Mg2DyTm, SrLaZn2, NaNdHg2, CaNdHg2

### Mg14CdBi
Space group P-6m2 (No. 187), 16 atoms in the conventional cell
Cell: a = 6.364 Å, c = 10.374 Å
Mg ×3; neighbours 10 Mg at 3.12–3.21 Å, 2 Cd at 3.18 Å
Mg ×3; neighbours 10 Mg at 3.16–3.23 Å, 2 Bi at 3.18 Å
Mg ×6; neighbours 10 Mg at 3.12–3.23 Å, 1 Cd at 3.14 Å, 1 Bi at 3.24 Å
Mg ×2; neighbours 12 Mg at 3.16–3.18 Å
Cd ×1; neighbours 12 Mg at 3.14–3.18 Å
Bi ×1; neighbours 12 Mg at 3.18–3.24 Å
Volume 363.9 Å³ per formula unit, formation energy −12 kcal/mol
Same arrangement of atoms: Mg14HfV, Mg14YSb, LiMg14Zn, Mg14MoCo

### Mg6CdBi
Space group Amm2 (No. 38), 16 atoms in the conventional cell
Cell: a = 5.120 Å, b = 6.705 Å, c = 10.773 Å
Mg ×4; neighbours 2 Cd at 3.13–3.21 Å, 8 Mg at 3.16–3.36 Å, 2 Bi at 3.17 Å
Mg ×4; neighbours 7 Mg at 3.09–3.26 Å, 2 Cd at 3.14 Å, 2 Bi at 3.23 Å
Mg ×2; neighbours 10 Mg at 3.14–3.35 Å, 2 Cd at 3.14 Å
Mg ×2; neighbours 10 Mg at 3.09–3.35 Å, 2 Bi at 3.18 Å
Cd ×2; neighbours 10 Mg at 3.13–3.21 Å, 2 Bi at 3.35 Å
Bi ×2; neighbours 10 Mg at 3.17–3.23 Å, 2 Cd at 3.35 Å
Volume 184.9 Å³ per formula unit, formation energy −9 kcal/mol

### Mg6CdBi
Space group Amm2 (No. 38), 16 atoms in the conventional cell
Cell: a = 5.281 Å, b = 6.249 Å, c = 11.190 Å
Mg ×4; neighbours 2 Cd at 2.98–3.43 Å, 8 Mg at 3.10–3.32 Å, 2 Bi at 3.16 Å
Mg ×2; neighbours 2 Cd at 3.14 Å, 10 Mg at 3.15–3.26 Å
Mg ×4; neighbours 8 Mg at 3.09–3.32 Å, 2 Cd at 3.11 Å, 2 Bi at 3.18–3.23 Å
Mg ×2; neighbours 2 Bi at 3.13 Å, 10 Mg at 3.14–3.27 Å
Cd ×2; neighbours 10 Mg at 2.98–3.43 Å, 2 Bi at 3.50 Å
Bi ×2; neighbours 10 Mg at 3.13–3.23 Å, 2 Cd at 3.50 Å
Volume 184.7 Å³ per formula unit, formation energy −10 kcal/mol